Relaxed crystal structures (computed, from a machine-learned potential, ±5 kJ/mol per atom)

H3PO3
Space group Pna2_1 (No. 33), 56 atoms in the conventional cell
Cell: a = 7.115 Å, b = 12.013 Å, c = 6.722 Å
P ×4 at 0.0493 0.3759 0.4616; neighbours 1 H at 1.38 Å, 3 O at 1.49–1.55 Å
P ×4 at 0.5103 0.3765 0.0036; neighbours 1 H at 1.38 Å, 3 O at 1.50–1.55 Å
H ×4 at 0.4682 0.2650 0.6508; neighbours 1 O at 1.00 Å
H ×4 at 0.7136 0.0992 0.5626; neighbours 1 P at 1.38 Å
H ×4 at 0.0813 0.4370 0.1571; neighbours 1 O at 1.00 Å
H ×4 at 0.3204 0.5196 0.9825; neighbours 1 O at 0.99 Å
H ×4 at 0.7925 0.3115 0.9437; neighbours 1 O at 1.00 Å
H ×4 at 0.9768 0.1492 0.2008; neighbours 1 P at 1.38 Å
O ×4 at 0.4109 0.2950 0.8721; neighbours 1 P at 1.50 Å
O ×4 at 0.2259 0.1170 0.9710; neighbours 1 H at 1.00 Å, 1 P at 1.55 Å
O ×4 at 0.5443 0.4998 0.4702; neighbours 1 H at 0.99 Å, 1 P at 1.55 Å
O ×4 at 0.0958 0.3672 0.2365; neighbours 1 H at 1.00 Å, 1 P at 1.55 Å
O ×4 at 0.9981 0.2535 0.5092; neighbours 1 H at 1.00 Å, 1 P at 1.55 Å
O ×4 at 0.9023 0.4599 0.5116; neighbours 1 P at 1.49 Å
Volume 71.8 Å³ per formula unit, formation energy −988 kJ/mol

---

Fe10O9F11
Space group P1 (No. 1), 30 atoms in the conventional cell
Cell: a = 4.626 Å, b = 4.639 Å, c = 15.203 Å, α = 89.96 °, β = 89.94 °, γ = 87.16 °
Fe ×1 at 0.0005 0.9748 0.9947; neighbours 3 O at 1.89–1.93 Å, 3 F at 2.06–2.15 Å
Fe ×1 at 0.9614 0.0112 0.8058; neighbours 2 O at 1.85–1.86 Å, 4 F at 2.01–2.08 Å
Fe ×1 at 0.0137 0.9862 0.6003; neighbours 2 O at 1.89–1.92 Å, 4 F at 2.04–2.06 Å
Fe ×1 at 0.9627 0.0137 0.3947; neighbours 2 O at 1.85–1.89 Å, 4 F at 2.00–2.06 Å
Fe ×1 at 0.9630 0.0151 0.2037; neighbours 2 O at 1.85–1.89 Å, 4 F at 1.99–2.05 Å
Fe ×1 at 0.5387 0.5106 0.9051; neighbours 4 O at 1.90–1.98 Å, 2 F at 2.17 Å
Fe ×1 at 0.5105 0.4805 0.5074; neighbours 3 O at 1.90–1.94 Å, 3 F at 2.05–2.17 Å
Fe ×1 at 0.5104 0.4793 0.6959; neighbours 3 O at 1.91–1.97 Å, 3 F at 2.04–2.09 Å
Fe ×1 at 0.5421 0.5136 0.2997; neighbours 3 O at 1.90 Å, 3 F at 2.08–2.18 Å
Fe ×1 at 0.5057 0.4776 0.0923; neighbours 3 O at 1.87–1.95 Å, 3 F at 2.04–2.18 Å
O ×1 at 0.8104 0.8044 0.8989; neighbours 3 Fe at 1.86–1.90 Å
O ×1 at 0.8024 0.8173 0.2991; neighbours 3 Fe at 1.89 Å
O ×1 at 0.7158 0.2915 0.0015; neighbours 3 Fe at 1.87–1.94 Å
O ×1 at 0.6872 0.3138 0.7989; neighbours 3 Fe at 1.85–1.96 Å
O ×1 at 0.7092 0.2836 0.6004; neighbours 3 Fe at 1.90–1.92 Å
O ×1 at 0.6882 0.3178 0.4015; neighbours 3 Fe at 1.85–1.94 Å
O ×1 at 0.6882 0.3174 0.1984; neighbours 3 Fe at 1.85–1.95 Å
O ×1 at 0.3085 0.6933 0.0021; neighbours 3 Fe at 1.89–1.98 Å
O ×1 at 0.3046 0.6869 0.5999; neighbours 3 Fe at 1.89–1.97 Å
F ×1 at 0.8031 0.7988 0.7023; neighbours 3 Fe at 2.01–2.06 Å
F ×1 at 0.8025 0.8003 0.4969; neighbours 3 Fe at 2.00–2.06 Å
F ×1 at 0.8037 0.8019 0.1029; neighbours 3 Fe at 1.99–2.10 Å
F ×1 at 0.2960 0.7099 0.7969; neighbours 3 Fe at 2.04–2.17 Å
F ×1 at 0.2939 0.7122 0.3999; neighbours 3 Fe at 2.02–2.17 Å
F ×1 at 0.2936 0.7115 0.2004; neighbours 3 Fe at 2.03–2.18 Å
F ×1 at 0.2052 0.1997 0.8980; neighbours 3 Fe at 2.03–2.17 Å
F ×1 at 0.1953 0.1892 0.4949; neighbours 3 Fe at 2.05 Å
F ×1 at 0.1943 0.1890 0.7041; neighbours 3 Fe at 2.04–2.08 Å
F ×1 at 0.1936 0.1858 0.1041; neighbours 3 Fe at 2.04–2.15 Å
F ×1 at 0.1958 0.2127 0.2992; neighbours 3 Fe at 2.05–2.18 Å
Volume 325.9 Å³ per formula unit, formation energy −6103 kJ/mol

---

TiNbS4
Space group C2/m (No. 12), 12 atoms in the conventional cell
Cell: a = 12.883 Å, b = 3.360 Å, c = 5.838 Å, β = 116.79 °
Ti ×2 at 0.5000 0.5000 0.0000; neighbours 6 S at 2.43 Å
Nb ×2 at 0.5000 0.0000 0.5000; neighbours 6 S at 2.45 Å
S ×4 at 0.8699 0.0000 0.1989; neighbours 1 Ti at 2.43 Å, 2 Nb at 2.46 Å
S ×4 at 0.6275 0.0000 0.2902; neighbours 2 Ti at 2.43 Å, 1 Nb at 2.45 Å
Volume 112.8 Å³ per formula unit, formation energy −729 kJ/mol

---

LiMnVP4O14
Space group P1 (No. 1), 84 atoms in the conventional cell
Cell: a = 7.051 Å, b = 7.944 Å, c = 17.723 Å, α = 88.49 °, β = 89.29 °, γ = 88.89 °
Li: neighbours 4 O at 1.94–2.20 Å
Mn: neighbours 6 O at 1.88–2.22 Å
V: neighbours 6 O at 1.83–1.98 Å
P: neighbours 4 O at 1.47–1.61 Å
O: neighbours 1 to 2 P at 1.47–1.61 Å, 0 to 1 Mn at 1.88–2.22 Å, 0 to 1 Li at 1.94–2.20 Å, 0 to 1 V at 1.83–1.98 Å
Volume 248.0 Å³ per formula unit, formation energy −4982 kJ/mol

---

Na4V2O5
Space group C2/c (No. 15), 44 atoms in the conventional cell
Cell: a = 5.858 Å, b = 9.407 Å, c = 10.211 Å, β = 104.28 °
Na ×8 at 0.1669 0.8760 0.0604; neighbours 5 O at 2.27–2.39 Å
Na ×8 at 0.8349 0.3735 0.4388; neighbours 5 O at 2.31–2.61 Å
V ×4 at 0.0000 0.1707 0.2500; neighbours 5 O at 1.92–2.12 Å
V ×4 at 0.0000 0.5801 0.2500; neighbours 5 O at 1.91–2.11 Å
O ×8 at 0.8392 0.6433 0.3808; neighbours 2 V at 1.91–2.12 Å, 4 Na at 2.27–2.61 Å
O ×8 at 0.6634 0.6091 0.1186; neighbours 2 V at 1.92–2.11 Å, 4 Na at 2.27–2.56 Å
O ×4 at 0.0000 0.3752 0.2500; neighbours 2 V at 1.92 Å, 4 Na at 2.36–2.39 Å
Volume 136.3 Å³ per formula unit, formation energy −2174 kJ/mol

---

Li9Mn7O16
Space group P-1 (No. 2), 32 atoms in the conventional cell
Cell: a = 6.353 Å, b = 6.878 Å, c = 7.605 Å, α = 92.48 °, β = 114.05 °, γ = 109.14 °
Li ×2 at 0.1244 0.2056 0.9285; neighbours 5 O at 2.01–2.11 Å
Li ×2 at 0.3805 0.5741 0.8117; neighbours 6 O at 2.05–2.23 Å
Li ×2 at 0.6208 0.9513 0.6956; neighbours 5 O at 2.02–2.20 Å
Li ×2 at 0.8744 0.3129 0.5553; neighbours 6 O at 1.96–2.23 Å
Li ×1 at 0.5000 0.0000 0.0000; neighbours 6 O at 2.01–2.23 Å
Mn ×2 at 0.0108 0.7469 0.7530; neighbours 6 O at 1.86–2.22 Å
Mn ×2 at 0.7473 0.3678 0.8773; neighbours 6 O at 1.87–2.01 Å, 1 Mn at 2.79 Å
Mn ×2 at 0.7489 0.8836 0.3712; neighbours 6 O at 1.92–2.28 Å, 2 Mn at 2.79 Å
Mn ×1 at 0.5000 0.5000 0.5000; neighbours 6 O at 1.90–2.24 Å
O ×2 at 0.1856 0.8657 0.0311; neighbours 2 Mn at 1.88–1.93 Å, 3 Li at 2.02 Å
O ×2 at 0.4439 0.2830 0.8909; neighbours 2 Mn at 1.87–1.92 Å, 4 Li at 2.06–2.23 Å
O ×2 at 0.6973 0.6242 0.7789; neighbours 3 Mn at 1.94–2.01 Å, 2 Li at 2.05–2.11 Å
O ×2 at 0.9412 0.0265 0.6466; neighbours 3 Mn at 1.92–2.22 Å, 3 Li at 2.07–2.23 Å
O ×2 at 0.4374 0.7822 0.3881; neighbours 3 Mn at 1.90–2.24 Å, 3 Li at 2.06–2.20 Å
O ×2 at 0.7003 0.1641 0.2795; neighbours 2 Mn at 1.86–2.15 Å, 4 Li at 1.96–2.10 Å
O ×2 at 0.9388 0.5331 0.1375; neighbours 3 Mn at 1.90–2.20 Å, 3 Li at 2.01–2.17 Å
O ×2 at 0.1937 0.4064 0.5166; neighbours 3 Mn at 1.90–2.28 Å, 3 Li at 2.06–2.16 Å
Volume 280.6 Å³ per formula unit, formation energy −6718 kJ/mol